Crystal structure (calculated, from a machine-learned potential, ±0.05 eV/atom)

La3Pd5Si
Space group Imma (No. 74), 36 atoms in the conventional cell
Cell: a = 7.429 Å, b = 13.051 Å, c = 7.621 Å
La ×8 at 0.5000 0.5505 0.2735; neighbours 10 Pd at 3.00–3.29 Å, 1 Si at 3.16 Å, 6 La at 3.70–4.37 Å
La ×4 at 0.0000 0.2500 0.1352; neighbours 10 Pd at 2.96–3.47 Å, 3 Si at 3.07–3.94 Å, 6 La at 3.79–4.11 Å
Si ×4 at 0.0000 0.7500 0.4617; neighbours 6 Pd at 2.46–2.49 Å, 5 La at 3.07–3.94 Å
Pd ×16 at 0.1982 0.3924 0.4372; neighbours 1 Si at 2.49 Å, 4 Pd at 2.94–3.05 Å, 6 La at 2.96–3.31 Å
Pd ×4 at 0.2500 0.7500 0.2500; neighbours 2 Si at 2.46 Å, 4 Pd at 3.05 Å, 6 La at 3.20–3.47 Å
Volume 184.7 Å³ per formula unit, formation energy -0.882 eV/atom